Relaxed crystal structures (calculated, ±5 kJ/mol per atom)

Ba3Hg10In
Space group Immm (No. 71), 28 atoms in the conventional cell
Cell: a = 5.094 Å, b = 9.942 Å, c = 14.854 Å
Ba ×2 at 0.0000 0.5000 0.5000; neighbours 16 Hg at 3.53–4.04 Å, 4 Ba at 4.42–5.09 Å
Ba ×4 at 0.5000 0.0000 0.7022; neighbours 14 Hg at 3.44–3.67 Å, 2 In at 3.94 Å, 3 Ba at 4.42–5.09 Å
In ×2 at 0.0000 0.0000 0.5000; neighbours 8 Hg at 3.00–3.14 Å, 4 Ba at 3.94 Å
Hg ×8 at 0.0000 0.7852 0.3587; neighbours 3 Hg at 2.93–3.05 Å, 1 In at 3.00 Å, 4 Ba at 3.44–3.67 Å
Hg ×8 at 0.0000 0.8580 0.1593; neighbours 5 Hg at 2.82–3.05 Å, 5 Ba at 3.57–3.75 Å
Hg ×4 at 0.5000 0.1844 0.5000; neighbours 2 Hg at 2.93 Å, 2 In at 3.14 Å, 4 Ba at 3.52–4.04 Å
Volume 376.1 Å³ per formula unit, formation energy -675 kJ/mol

---

SrMgPb
Space group Pnma (No. 62), 12 atoms in the conventional cell
Cell: a = 8.157 Å, b = 4.855 Å, c = 8.933 Å
Sr ×4 at 0.5133 0.7500 0.3125; neighbours 6 Pb at 3.41–4.24 Å, 6 Mg at 3.53–3.85 Å, 6 Sr at 4.14–4.86 Å
Mg ×4 at 0.6462 0.7500 0.9342; neighbours 4 Pb at 2.96–3.09 Å, 6 Sr at 3.53–3.85 Å
Pb ×4 at 0.2755 0.7500 0.8903; neighbours 4 Mg at 2.96–3.09 Å, 6 Sr at 3.41–4.24 Å
Volume 88.5 Å³ per formula unit, formation energy -173 kJ/mol

---

Na4Ni2C4SO16
Space group Fddd (No. 70), 216 atoms in the conventional cell, origin choice 2
Cell: a = 13.271 Å, b = 13.356 Å, c = 13.827 Å
Na ×16 at 0.3359 0.6250 0.6250; neighbours 6 O at 2.28–2.44 Å
Na ×16 at 0.6250 0.6250 0.9192; neighbours 6 O at 2.32–2.42 Å
Ni ×16 at 0.0000 0.2500 0.7500; neighbours 6 O at 1.90–2.09 Å
C ×32 at 0.7881 0.4608 0.9652; neighbours 3 O at 1.27–1.30 Å
S ×8 at 0.8750 0.8750 0.8750; neighbours 4 O at 1.48 Å
O ×32 at 0.8599 0.5250 0.9795; neighbours 1 C at 1.30 Å, 1 Ni at 1.91 Å, 1 Na at 2.44 Å
O ×32 at 0.8101 0.9374 0.8125; neighbours 1 S at 1.48 Å, 2 Na at 2.28–2.32 Å
O ×32 at 0.7789 0.3870 0.0242; neighbours 1 C at 1.28 Å, 1 Ni at 1.90 Å, 1 Na at 2.38 Å
O ×32 at 0.4757 0.5242 0.6473; neighbours 1 C at 1.27 Å, 1 Ni at 2.09 Å, 2 Na at 2.31–2.42 Å
Volume 306.3 Å³ per formula unit, formation energy -4102 kJ/mol